Relaxed crystal structures (computed, from a machine-learned potential, ±0.05 eV per atom)

Mg3Pd
Space group P6_3/mmc (No. 194), 8 atoms in the conventional cell
Cell: a = 4.613 Å, c = 8.320 Å
Mg ×2 at 0.0000 0.0000 0.2500
Mg ×4 at 0.3333 0.6667 0.9243
Pd ×2 at 0.3333 0.6667 0.2500
Volume 76.7 Å³ per formula unit, formation energy -1.57 eV per formula unit
Same arrangement of atoms: Na3Sb, IrAl3, Mg3Ir, Mg3Hg

Li4Co5Ti3O16
Space group Cm (No. 8), 56 atoms in the conventional cell
Cell: a = 9.750 Å, b = 5.729 Å, c = 9.177 Å, β = 90.00 °
Li ×2 at 0.6712 0.0000 0.1109
Li ×2 at 0.9808 0.0000 0.0068
Li ×2 at 0.9919 0.0000 0.5008
Li ×2 at 0.3387 0.0000 0.6022
Ti ×4 at 0.5858 0.2477 0.7895
Ti ×2 at 0.1689 0.0000 0.2890
Co ×2 at 0.6690 0.0000 0.5145
Co ×2 at 0.8288 0.0000 0.7841
Co ×2 at 0.3360 0.0000 0.0221
Co ×4 at 0.4137 0.2449 0.2889
O ×4 at 0.5839 0.2506 0.4005
O ×2 at 0.5249 0.0000 0.6556
O ×2 at 0.6674 0.0000 0.9009
O ×2 at 0.9987 0.0000 0.6873
O ×2 at 0.9948 0.0000 0.1918
O ×4 at 0.7446 0.2167 0.6535
O ×2 at 0.1693 0.0000 0.9001
O ×2 at 0.8313 0.0000 0.3922
O ×4 at 0.2635 0.2192 0.1561
O ×2 at 0.3364 0.0000 0.3977
O ×4 at 0.4183 0.2471 0.8977
O ×2 at 0.4794 0.0000 0.1654
Volume 256.3 Å³ per formula unit, formation energy -58.89 eV per formula unit

SnOsN
Space group P6_3mc (No. 186), 6 atoms in the conventional cell
Cell: a = 3.188 Å, c = 11.917 Å
Sn ×2 at 0.0000 0.0000 0.4280
Os ×2 at 0.6667 0.3333 0.7304
N ×2 at 0.3333 0.6667 0.6863
Volume 52.4 Å³ per formula unit, formation energy 1.98 eV per formula unit
Same arrangement of atoms: FeSnN